## Crystal structures of LiBaTbSbO6 (calculated, machine-learned potential, ±6 kJ/mol)

a) Pc, 138.0 Å³ per formula unit, relative energy 0.0 kJ/mol; a = 8.193 Å, b = 8.202 Å, c = 11.553 Å, β = 134.7 °
   Ba: 12 O at 2.74–3.27 Å
   Li: 3 to 4 O at 1.99–2.23 Å
   Tb: 6 O at 2.11–2.20 Å
   Sb: 6 O at 1.96–2.02 Å
   O: 1 Sb at 1.96–2.02 Å, 0 to 1 Li at 1.99–2.23 Å, 1 Tb at 2.11–2.20 Å, 2 Ba at 2.74–3.27 Å
b) F-43m, 137.7 Å³ per formula unit, relative energy 38.7 kJ/mol; a = 8.197 Å
   Ba: 12 O at 2.90 Å
   Tb: 6 O at 2.13 Å
   Sb: 6 O at 1.97 Å
   O: 1 Sb at 1.97 Å, 1 Tb at 2.13 Å, 2 Ba at 2.90 Å

---

## Crystal structures of TbSb2 (±7 meV/atom)

a) Cmce, 80.6 Å³ per formula unit, energy above the lowest 0 meV/atom
   Tb: 9 Sb at 3.08–3.35 Å, 5 Tb at 4.27–4.29 Å
   Sb: 1 Sb at 2.83 Å, 5 Tb at 3.08–3.35 Å
   Sb: 4 Sb at 2.99–3.04 Å, 4 Tb at 3.21–3.31 Å
b) I4/mmm, 78.0 Å³ per formula unit, energy above the lowest 148 meV/atom
   Tb: 10 Sb at 3.19–3.41 Å, 4 Tb at 3.98 Å
   Sb: 1 Sb at 3.01 Å, 5 Tb at 3.19–3.41 Å

---

## Crystal structures of Tb3Sc

a) I4/mmm, 117.7 Å³ per formula unit, relative energy 1 meV/atom; a = 4.910 Å, c = 9.761 Å
   Tb (0.000, 0.500, 0.250): 8 Tb at 3.46 Å, 4 Sc at 3.46 Å
   Tb (0.500, 0.500, 0.000): 8 Tb at 3.46 Å, 4 Sc at 3.47 Å
   Sc (0.000, 0.000, 0.000): 12 Tb at 3.46 Å

b) Pm-3m, 117.7 Å³ per formula unit, relative energy 0 meV/atom; a = 4.901 Å
   Tb (0.000, 0.500, 0.500): 8 Tb at 3.47 Å, 4 Sc at 3.47 Å
   Sc (0.000, 0.000, 0.000): 12 Tb at 3.47 Å

---

## Crystal structures of TbSe (±0.3 kcal/mol)

a) Fm-3m, 46.9 Å³ per formula unit, relative energy 0.0 kcal/mol; a = 5.723 Å
   Tb (0.000, 0.000, 0.000): 6 Se at 2.86 Å
   Se (0.000, 0.500, 0.000): 6 Tb at 2.86 Å

b) R3m, 47.5 Å³ per formula unit, relative energy 2.1 kcal/mol; a = 3.929 Å, c = 21.328 Å
   Tb (0.667, 0.333, 0.517): 6 Se at 2.85–2.95 Å
   Tb (0.667, 0.333, 0.691): 6 Se at 2.81–2.92 Å
   Se (0.333, 0.667, 0.436): 6 Tb at 2.81–2.85 Å
   Se (0.333, 0.667, 0.605): 6 Tb at 2.92–2.95 Å

c) P6_3/mmc, 57.8 Å³ per formula unit, relative energy 15.3 kcal/mol; a = 4.853 Å, c = 5.669 Å
   Tb (0.333, 0.667, 0.750): 5 Se at 2.80–2.83 Å
   Se (0.333, 0.667, 0.250): 5 Tb at 2.80–2.83 Å

---

## Mixtures of solids and their lowest-energy products at 0 K

4 Tb2Se3 + 4 H2Se → 4 H2 + Se + Tb8Se15   -102 ± 160 kJ/mol
Yb2S3 + Tm → TmS + 2 YbS   -367 ± 20 kJ/mol
3 TcI4 + 4 Y → 3 Tc + 4 YI3   -2351 ± 40 kJ/mol
6 PI3 + 9 Fe → 7 FeI2 + 2 FeP2 + 2 PI2   -1006 ± 60 kJ/mol
Tl2S + Tb2S3 → 2 TlTbS2   -36 ± 18 kJ/mol
2 Al2O3 + 4 Eu → EuAl2 + 2 EuO + EuAl2O4   -270 ± 30 kJ/mol

---

## Numbers of Se neighbours of Tb, 114 sites with Se alone

neighbours  share
8           58%
6           23%
7           11%
9           8%
other       1%

---

## Mixtures of solids and their lowest-energy products at 0 K

Tb2Se3 + Zn: no products of lower energy found

RbF + DyF3: no products of lower energy found

IrO2 + 2 ReO2 ⟶ Ir + 2 ReO3
Formation energies (eV): IrO2 -2.588; ReO2 -4.627; Ir 0.000; ReO3 -6.301.
ΔE = 1×(0.000) + 2×(-6.301) − 1×(-2.588) − 2×(-4.627) ≈ -0.76 ± 0.18 eV

2 Ag2Se + U ⟶ 4 Ag + USe2
Formation energies (eV): Ag2Se -0.43; U 0.00; Ag 0.00; USe2 -4.67.
ΔE = 4×(0.00) + 1×(-4.67) − 2×(-0.43) − 1×(0.00) = -3.81 ± 0.3 eV

ReCl4 + SrCl2: no products of lower energy found

4 AuF3 + 4 RuF3 ⟶ Au + Au3F8 + 4 RuF4
Formation energies (eV): AuF3 -3.84; RuF3 -6.59; Au 0.00; Au3F8 -10.32; RuF4 -8.23.
ΔE = 1×(0.00) + 1×(-10.32) + 4×(-8.23) − 4×(-3.84) − 4×(-6.59) = -1.52 ± 0.6 eV

SmF3 + HfF4: no products of lower energy found

3 SnBr4 + 4 Ga ⟶ Sn + 4 GaBr2 + 2 SnBr2
Formation energies (eV): SnBr4 -3.85; Ga 0.00; Sn 0.00; GaBr2 -2.69; SnBr2 -2.51.
ΔE = 1×(0.00) + 4×(-2.69) + 2×(-2.51) − 3×(-3.85) − 4×(0.00) = -4.23 ± 0.4 eV

---

Tb2Se3 + Bi: no products of lower energy found
8 NiTe + 4 Ce = 5 Ni + 2 Ce2Te3 + Ni3Te2   -1392 ± 70 kJ/mol
FeBr3 + OsBr4: no products of lower energy found
BeTe + Hg: no products of lower energy found
Rh2S3 + Pm2S3: no products of lower energy found
GeF2 + Sr = Ge + SrF2   -605 ± 8 kJ/mol
2 GeSe2 + 3 Os = OsGe2 + 2 OsSe2   -11 ± 30 kJ/mol
2 PdS2 + Os = OsS2 + 2 PdS   -121 ± 20 kJ/mol
CF4 + Xe: no products of lower energy found
TlI + Na = Tl + NaI   -166 ± 6 kJ/mol